Mixtures of solids and their lowest-energy products at 0 K (calculated, machine-learned potential)

Ce2O3 + Au: no products of lower energy found
NbF5 + PF5: no products of lower energy found
ZnO + Cr2O3 = ZnCr2O4   -58 ± 11 kJ/mol
BiF3 + AgF: no products of lower energy found
ZnS + PdS2: no products of lower energy found
B2S3 + 6 Na = 2 B + 3 Na2S   -838 ± 40 kJ/mol
CoI2 + Rh: no products of lower energy found
4 Ag2S + 5 Nd2S3 = 8 Ag + Nd10S19   -22 ± 120 kJ/mol